# Crystal structures (calculated, from a machine-learned potential, ±1.2 kcal/mol per atom)

CaCoLa2O6
Space group P-1 (No. 2), 10 atoms in the conventional cell
Cell: a = 5.493 Å, b = 5.543 Å, c = 5.564 Å, α = 62.22 °, β = 62.55 °, γ = 62.67 °
Ca ×1 at 0.5000 0.5000 0.5000; neighbours 6 O at 2.22 Å
La ×2 at 0.2443 0.2443 0.2392; neighbours 12 O at 2.40–3.35 Å
Co ×1 at 0.0000 0.0000 0.0000; neighbours 6 O at 1.86–1.90 Å
O ×2 at 0.2217 0.6900 0.8502; neighbours 1 Co at 1.90 Å, 1 Ca at 2.22 Å, 4 La at 2.40–3.35 Å
O ×2 at 0.8581 0.2167 0.6878; neighbours 1 Co at 1.87 Å, 1 Ca at 2.23 Å, 4 La at 2.41–3.35 Å
O ×2 at 0.6898 0.8536 0.2056; neighbours 1 Co at 1.86 Å, 1 Ca at 2.22 Å, 4 La at 2.41–3.35 Å
Volume 126.4 Å³ per formula unit, formation energy -654 kcal/mol

Os3H
Space group Fm-3m (No. 225), 16 atoms in the conventional cell
Cell: a = 5.857 Å
H ×4 at 0.5000 0.0000 0.0000; neighbours 8 Os at 2.54 Å
Os ×8 at 0.7500 0.2500 0.2500; neighbours 4 Os at 2.54 Å, 4 H at 2.54 Å
Os ×4 at 0.0000 0.0000 0.0000; neighbours 8 Os at 2.54 Å
Volume 50.2 Å³ per formula unit, formation energy 98 kcal/mol

# Crystal structures (±0.05 eV/atom)

### Li6CuCr5O12
Space group C2/m (No. 12), 48 atoms in the conventional cell
Cell: a = 4.972 Å, b = 8.611 Å, c = 9.882 Å, β = 99.65 °
Li ×4 at 0.0833 0.0000 0.7500; neighbours 6 O at 2.14 Å
Li ×8 at 0.4148 0.8333 0.2439; neighbours 6 O at 2.10–2.15 Å
Cr ×4 at 0.5000 0.3336 0.0000; neighbours 6 O at 1.98 Å
Cr ×2 at 0.5000 0.0000 0.0000; neighbours 6 O at 1.98 Å
Cr ×4 at 0.5000 0.1667 0.5000; neighbours 6 O at 1.98 Å
Cu ×2 at 0.0000 0.0000 0.5000; neighbours 6 O at 2.02 Å
O ×4 at 0.2040 0.0000 0.1115; neighbours 3 Cr at 1.98 Å, 3 Li at 2.10–2.14 Å
O ×8 at 0.3681 0.3302 0.6135; neighbours 2 Cr at 1.98 Å, 1 Cu at 2.02 Å, 3 Li at 2.15 Å
O ×8 at 0.2963 0.8333 0.8886; neighbours 3 Cr at 1.98 Å, 3 Li at 2.10–2.14 Å
O ×4 at 0.3773 0.0000 0.6135; neighbours 2 Cr at 1.98 Å, 1 Cu at 2.02 Å, 3 Li at 2.15 Å
Volume 208.6 Å³ per formula unit, formation energy -2.178 eV/atom

---

### Eu2Pd12As7
Space group P-3 (No. 147), 21 atoms in the conventional cell
Cell: a = 10.009 Å, c = 4.044 Å
Eu ×2 at 0.3333 0.6667 0.2445; neighbours 6 As at 3.12–3.14 Å, 12 Pd at 3.27–3.60 Å, 2 Eu at 4.04 Å
As ×1 at 0.0000 0.0000 0.5000; neighbours 6 Pd at 2.45 Å
As ×6 at 0.4095 0.1174 0.2513; neighbours 7 Pd at 2.48–2.72 Å, 2 Eu at 3.12–3.14 Å
Pd ×6 at 0.4346 0.3797 0.2500; neighbours 4 As at 2.48–2.58 Å, 5 Pd at 2.84–3.01 Å, 3 Eu at 3.27–3.49 Å
Pd ×6 at 0.1427 0.8904 0.2279; neighbours 4 As at 2.45–2.72 Å, 7 Pd at 2.84–3.11 Å, 1 Eu at 3.60 Å
Volume 350.8 Å³ per formula unit, formation energy -0.663 eV/atom
Same arrangement of atoms: Gd2Rh12P7, Tb2Rh12P7, Er2Rh12As7, Y2Rh12P7

---

### MoSe2
Space group P-3m1 (No. 164), 12 atoms in the conventional cell
Cell: a = 3.275 Å, c = 34.499 Å
Mo ×2 at 0.6667 0.3333 0.9065; neighbours 6 Se at 2.52 Å
Mo ×2 at 0.6667 0.3333 0.2804; neighbours 6 Se at 2.52 Å
Se ×2 at 0.3333 0.6667 0.9548; neighbours 3 Mo at 2.52 Å
Se ×2 at 0.3333 0.6667 0.3286; neighbours 3 Mo at 2.52 Å
Se ×2 at 0.6667 0.3333 0.7679; neighbours 3 Mo at 2.52 Å
Se ×2 at 0.6667 0.3333 0.1417; neighbours 3 Mo at 2.52 Å
Volume 80.1 Å³ per formula unit, formation energy -0.742 eV/atom
Same arrangement of atoms: WS2, WSe2, MoS2

---

### LiBiP2O7
Space group C2/c (No. 15), 88 atoms in the conventional cell
Cell: a = 9.961 Å, b = 8.968 Å, c = 13.725 Å, β = 108.82 °
Li ×8 at 0.3635 0.6085 0.8446; neighbours 4 O at 1.98–2.45 Å
Bi ×8 at 0.1015 0.7442 0.6331; neighbours 6 O at 2.24–2.50 Å
P ×8 at 0.8615 0.5530 0.0701; neighbours 4 O at 1.49–1.62 Å
P ×8 at 0.6775 0.4572 0.8643; neighbours 4 O at 1.51–1.60 Å
O ×8 at 0.7445 0.4382 0.6190; neighbours 1 P at 1.52 Å, 1 Li at 2.02 Å, 1 Bi at 2.30 Å
O ×8 at 0.5370 0.5199 0.3824; neighbours 1 P at 1.51 Å, 1 Li at 2.00 Å, 1 Bi at 2.50 Å
O ×8 at 0.1870 0.8086 0.8136; neighbours 1 P at 1.52 Å, 1 Bi at 2.41 Å, 1 Li at 2.45 Å
O ×8 at 0.8943 0.2994 0.5284; neighbours 1 P at 1.52 Å, 1 Bi at 2.26 Å
O ×8 at 0.7106 0.4068 0.3075; neighbours 1 P at 1.54 Å, 1 Li at 1.98 Å, 1 Bi at 2.24 Å
O ×8 at 0.9919 0.4779 0.1383; neighbours 1 P at 1.49 Å, 1 Bi at 2.28 Å
O ×8 at 0.8004 0.5572 0.4726; neighbours 2 P at 1.60–1.62 Å
Volume 145.1 Å³ per formula unit, formation energy -2.259 eV/atom